Rb2SbN2O6F3 polymorphs (computed, ±9 kJ/mol)

a) P2_1, 225.1 Å³ per formula unit, energy above the lowest 0.0 kJ/mol; a = 11.175 Å, b = 7.301 Å, c = 11.427 Å, β = 105.1 °
   Rb: 6 to 8 O at 2.84–3.71 Å, 3 to 5 F at 2.75–3.51 Å
   Sb: 3 F at 1.93–1.97 Å, 0 to 1 O at 2.46 Å
   N: 3 O at 1.23–1.27 Å
   O: 1 N at 1.23–1.27 Å, 1 to 3 Rb at 2.84–3.71 Å, 0 to 1 Sb at 2.46 Å
   F: 1 Sb at 1.93–1.97 Å, 2 to 3 Rb at 2.75–3.51 Å
b) P2_1, 223.4 Å³ per formula unit, energy above the lowest 0.2 kJ/mol; a = 10.808 Å, b = 7.427 Å, c = 11.503 Å, β = 104.6 °
   Rb: 3 to 5 F at 2.75–3.30 Å, 6 to 8 O at 2.87–3.47 Å
   Sb: 3 F at 1.93–1.96 Å
   N: 3 O at 1.23–1.27 Å
   O: 1 N at 1.23–1.27 Å, 1 to 3 Rb at 2.87–3.47 Å
   F: 1 Sb at 1.93–1.96 Å, 2 to 3 Rb at 2.75–3.30 Å

---

Rb2NaSbL6 (Fm-3m), L = F, Cl and I (±0.03 eV per atom)

| compound | a (Å) | formation energy (eV per formula unit) |
| --- | --- | --- |
| Rb2NaSbF6 | 8.835 | -27.47 |
| Rb2NaSbCl6 | 10.556 | -17.32 |
| Rb2NaSbI6 | 11.990 | -10.63 |

---

Crystal structures (±5 kJ/mol per atom)

Rb4FeSbCl12
Space group P4/mmm (No. 123), 18 atoms in the conventional cell
Cell: a = 6.995 Å, c = 9.946 Å
Rb ×4 at 0.0000 0.5000 0.7801; neighbours 12 Cl at 3.30–3.73 Å
Fe ×1 at 0.5000 0.5000 0.0000; neighbours 6 Cl at 2.39 Å
Sb ×1 at 0.0000 0.0000 0.5000; neighbours 6 Cl at 2.37 Å
Cl ×2 at 0.5000 0.5000 0.7589; neighbours 1 Fe at 2.40 Å, 4 Rb at 3.50 Å
Cl ×2 at 0.0000 0.0000 0.2621; neighbours 1 Sb at 2.37 Å, 4 Rb at 3.52 Å
Cl ×4 at 0.2391 0.2391 0.5000; neighbours 1 Sb at 2.37 Å, 4 Rb at 3.73 Å
Cl ×4 at 0.7412 0.7412 0.0000; neighbours 1 Fe at 2.39 Å, 4 Rb at 3.30 Å
Volume 486.7 Å³ per formula unit, formation energy -2789 kJ/mol
Same arrangement of atoms: Cs4FeSbCl12, Rb4RhSbCl12

---

AgI
Space group P6_3mc (No. 186), 8 atoms in the conventional cell
Cell: a = 4.475 Å, c = 14.495 Å
Ag ×2 at 0.0000 0.0000 0.3183; neighbours 4 I at 2.86 Å
Ag ×2 at 0.6667 0.3333 0.4319; neighbours 4 I at 2.85 Å
I ×2 at 0.0000 0.0000 0.0157; neighbours 4 Ag at 2.85 Å
I ×2 at 0.6667 0.3333 0.2342; neighbours 4 Ag at 2.86 Å
Volume 62.8 Å³ per formula unit, formation energy -62 kJ/mol

---

Na2FeCPO7
Space group P1 (No. 1), 48 atoms in the conventional cell
Cell: a = 8.217 Å, b = 8.286 Å, c = 8.800 Å, α = 87.67 °, β = 89.51 °, γ = 77.94 °
Na ×1 at 0.4860 0.2585 0.0796; neighbours 6 O at 2.31–2.99 Å
Na ×1 at 0.9591 0.7587 0.0846; neighbours 7 O at 2.28–2.93 Å
Na ×1 at 0.8626 0.1167 0.2668; neighbours 7 O at 2.21–2.73 Å
Na ×1 at 0.1392 0.3987 0.2775; neighbours 7 O at 2.22–2.79 Å
Na ×1 at 0.6433 0.3876 0.7343; neighbours 7 O at 2.24–2.88 Å
Na ×1 at 0.1284 0.8788 0.7360; neighbours 7 O at 2.23–2.86 Å
Na ×1 at 0.5157 0.7634 0.9361; neighbours 5 O at 2.30–2.67 Å
Na ×1 at 0.0520 0.2336 0.9020; neighbours 7 O at 2.31–2.98 Å
Fe ×1 at 0.2449 0.0071 0.3454; neighbours 6 O at 1.92–2.12 Å
Fe ×1 at 0.7267 0.5251 0.3397; neighbours 6 O at 1.89–2.11 Å
Fe ×1 at 0.7553 0.9779 0.6548; neighbours 6 O at 1.94–2.10 Å
Fe ×1 at 0.2611 0.4792 0.6561; neighbours 6 O at 1.94–2.10 Å
P ×1 at 0.5171 0.2396 0.4247; neighbours 4 O at 1.52–1.54 Å
P ×1 at 0.0157 0.7365 0.4258; neighbours 4 O at 1.52–1.54 Å
P ×1 at 0.9817 0.2603 0.5689; neighbours 4 O at 1.53 Å
P ×1 at 0.4818 0.7606 0.5799; neighbours 4 O at 1.52–1.55 Å
C ×1 at 0.7867 0.4628 0.0675; neighbours 3 O at 1.25–1.30 Å
C ×1 at 0.2610 0.9869 0.0677; neighbours 3 O at 1.26–1.30 Å
C ×1 at 0.7357 0.0278 0.9308; neighbours 3 O at 1.25–1.30 Å
C ×1 at 0.2160 0.5197 0.9321; neighbours 3 O at 1.25–1.31 Å
O ×1 at 0.7269 0.0503 0.0708; neighbours 1 C at 1.25 Å, 3 Na at 2.21–2.75 Å
O ×1 at 0.1920 0.5411 0.0709; neighbours 1 C at 1.25 Å, 3 Na at 2.22–2.99 Å
O ×1 at 0.6785 0.5908 0.1113; neighbours 1 C at 1.30 Å, 1 Fe at 2.08 Å, 2 Na at 2.30–2.93 Å
O ×1 at 0.1543 0.1053 0.1292; neighbours 1 C at 1.30 Å, 1 Fe at 2.12 Å, 3 Na at 2.31–2.79 Å
O ×1 at 0.8776 0.3823 0.1776; neighbours 1 C at 1.30 Å, 1 Fe at 2.11 Å, 3 Na at 2.33–2.98 Å
O ×1 at 0.3664 0.8976 0.1614; neighbours 1 C at 1.29 Å, 1 Fe at 2.04 Å, 1 Na at 2.50 Å
O ×1 at 0.3834 0.1799 0.3341; neighbours 1 P at 1.54 Å, 1 Fe at 2.01 Å, 2 Na at 2.45–2.50 Å
O ×1 at 0.8993 0.6615 0.3284; neighbours 1 P at 1.53 Å, 1 Fe at 1.99 Å, 2 Na at 2.34–2.66 Å
O ×1 at 0.5853 0.3564 0.3131; neighbours 1 P at 1.54 Å, 1 Fe at 2.02 Å, 2 Na at 2.45–2.73 Å
O ×1 at 0.0725 0.8672 0.3209; neighbours 1 P at 1.54 Å, 1 Fe at 2.03 Å, 2 Na at 2.43–2.56 Å
O ×1 at 0.5659 0.6845 0.4382; neighbours 1 P at 1.52 Å, 1 Fe at 1.89 Å
O ×1 at 0.0623 0.1827 0.4243; neighbours 1 P at 1.53 Å, 1 Fe at 2.00 Å, 2 Na at 2.32–2.35 Å
O ×1 at 0.6608 0.0947 0.4703; neighbours 1 P at 1.54 Å, 1 Fe at 1.94 Å, 1 Na at 2.46 Å
O ×1 at 0.1645 0.5979 0.4732; neighbours 1 P at 1.54 Å, 1 Fe at 1.94 Å, 1 Na at 2.47 Å
O ×1 at 0.8310 0.3965 0.5224; neighbours 1 P at 1.54 Å, 1 Fe at 1.99 Å, 1 Na at 2.42 Å
O ×1 at 0.3292 0.8961 0.5327; neighbours 1 P at 1.55 Å, 1 Fe at 1.92 Å, 1 Na at 2.44 Å
O ×1 at 0.9333 0.8157 0.5680; neighbours 1 P at 1.52 Å, 1 Fe at 1.94 Å, 1 Na at 2.34 Å
O ×1 at 0.4463 0.3254 0.5680; neighbours 1 P at 1.52 Å, 1 Fe at 1.95 Å, 1 Na at 2.34 Å
O ×1 at 0.9245 0.1313 0.6746; neighbours 1 P at 1.53 Å, 1 Fe at 2.08 Å, 3 Na at 2.44–2.85 Å
O ×1 at 0.5983 0.8341 0.6787; neighbours 1 P at 1.53 Å, 1 Fe at 1.94 Å, 1 Na at 2.44 Å
O ×1 at 0.4230 0.6325 0.6867; neighbours 1 P at 1.54 Å, 1 Fe at 2.05 Å, 3 Na at 2.45–2.86 Å
O ×1 at 0.1069 0.3290 0.6607; neighbours 1 P at 1.53 Å, 1 Fe at 1.95 Å, 1 Na at 2.31 Å
O ×1 at 0.6372 0.1187 0.8323; neighbours 1 C at 1.29 Å, 1 Fe at 2.10 Å, 2 Na at 2.37–2.68 Å
O ×1 at 0.1311 0.6142 0.8271; neighbours 1 C at 1.29 Å, 1 Fe at 2.07 Å, 2 Na at 2.30–2.83 Å
O ×1 at 0.3268 0.3971 0.8807; neighbours 1 C at 1.31 Å, 1 Fe at 2.10 Å, 3 Na at 2.31–2.88 Å
O ×1 at 0.8427 0.9067 0.8736; neighbours 1 C at 1.30 Å, 1 Fe at 2.08 Å, 2 Na at 2.28–2.60 Å
O ×1 at 0.8012 0.4201 0.9328; neighbours 1 C at 1.25 Å, 2 Na at 2.24–2.32 Å
O ×1 at 0.2611 0.9634 0.9276; neighbours 1 C at 1.26 Å, 3 Na at 2.23–2.52 Å
Volume 146.4 Å³ per formula unit, formation energy -2460 kJ/mol

---

CdBr2
Space group P6_3mc (No. 186), 6 atoms in the conventional cell
Cell: a = 3.958 Å, c = 12.435 Å
Cd ×2 at 0.6667 0.3333 0.8750; neighbours 6 Br at 2.76 Å
Br ×2 at 0.0000 0.0000 0.7505; neighbours 3 Cd at 2.76 Å
Br ×2 at 0.3333 0.6667 0.9996; neighbours 3 Cd at 2.76 Å
Volume 84.4 Å³ per formula unit, formation energy -305 kJ/mol
Same arrangement of atoms: SnS2

---

Rh8Zn5B4
Space group Cmmm (No. 65), 34 atoms in the conventional cell
Cell: a = 8.428 Å, b = 16.825 Å, c = 2.839 Å
Zn ×4 at 0.0000 0.3016 0.0000; neighbours 8 Rh at 2.68 Å, 2 Zn at 2.84 Å
Zn ×4 at 0.8524 0.0000 0.0000; neighbours 4 Zn at 2.49–2.97 Å, 8 Rh at 2.60–2.81 Å
Zn ×2 at 0.0000 0.5000 0.0000; neighbours 8 Rh at 2.57 Å, 4 Zn at 2.84–2.97 Å
B ×8 at 0.3112 0.3450 0.0000; neighbours 6 Rh at 2.11–2.20 Å
Rh ×4 at 0.5000 0.3760 0.5000; neighbours 4 B at 2.20 Å, 6 Rh at 2.81–2.99 Å, 4 Zn at 2.81 Å
Rh ×8 at 0.8274 0.4070 0.5000; neighbours 2 B at 2.11 Å, 6 Zn at 2.57–2.70 Å, 6 Rh at 2.72–3.13 Å
Rh ×4 at 0.2500 0.2500 0.5000; neighbours 4 B at 2.20 Å, 4 Zn at 2.68 Å, 6 Rh at 2.72–2.99 Å
Volume 201.3 Å³ per formula unit, formation energy -748 kJ/mol

---

Ca2MnTa2O8
Space group C2/c (No. 15), 52 atoms in the conventional cell
Cell: a = 18.878 Å, b = 6.322 Å, c = 5.436 Å, β = 91.53 °
Ca ×8 at 0.7911 0.3249 0.2555; neighbours 8 O at 2.19–2.99 Å
Ta ×8 at 0.6135 0.3537 0.2558; neighbours 6 O at 1.85–2.24 Å
Mn ×4 at 0.5000 0.8614 0.2500; neighbours 6 O at 2.14–2.32 Å
O ×8 at 0.5716 0.3771 0.5885; neighbours 2 Ta at 2.00–2.08 Å, 1 Mn at 2.22 Å, 1 Ca at 2.99 Å
O ×8 at 0.5584 0.1527 0.0922; neighbours 1 Ta at 1.85 Å, 2 Mn at 2.14–2.32 Å
O ×8 at 0.6829 0.4406 0.9970; neighbours 2 Ta at 2.02–2.24 Å, 4 Ca at 2.23–2.87 Å
O ×8 at 0.6855 0.8468 0.8427; neighbours 1 Ta at 1.91 Å, 3 Ca at 2.19–2.33 Å
Volume 162.2 Å³ per formula unit, formation energy -3842 kJ/mol

---

RbSb3S5O polymorphs (±1.5 kcal/mol)

1) P-1, 249.5 Å³ per formula unit, energy above the lowest 26.1 kcal/mol
   Rb: 2 O at 2.76–2.85 Å, 6 S at 3.27–3.62 Å
   Sb: 2 to 3 S at 2.42–2.86 Å
   S: 0 to 3 Sb at 2.42–2.86 Å, 0 to 3 Rb at 3.27–3.62 Å, 0 to 1 S at 2.10 Å, 0 to 1 O at 1.57 Å
   O: 1 S at 1.57 Å, 2 Rb at 2.76–2.85 Å

2) P-1, 256.4 Å³ per formula unit, energy above the lowest 2.4 kcal/mol
   Rb: 2 O at 2.84–3.05 Å, 5 S at 3.27–3.65 Å
   Sb: 2 to 4 S at 2.39–2.72 Å, 0 to 1 O at 2.14 Å
   S: 1 to 2 Sb at 2.39–2.72 Å, 0 to 2 Rb at 3.27–3.65 Å, 0 to 1 O at 1.67 Å
   O: 1 S at 1.67 Å, 1 Sb at 2.14 Å, 2 Rb at 2.84–3.05 Å

3) P-1, 259.2 Å³ per formula unit, energy above the lowest 0.0 kcal/mol
   Rb: 2 O at 2.78–2.80 Å, 5 S at 3.26–3.90 Å
   Sb: 3 to 4 S at 2.41–2.79 Å
   S: 2 to 3 Sb at 2.41–2.79 Å, 0 to 2 Rb at 3.26–3.90 Å, 0 to 1 O at 1.54 Å
   O: 1 S at 1.54 Å, 2 Rb at 2.78–2.80 Å

---

Rb2LiBa8Sb6O2 polymorphs (±7 meV/atom)

a) P1, 662.4 Å³ per formula unit, energy above the lowest 5 meV/atom; a = 8.984 Å, b = 9.180 Å, c = 10.198 Å, α = 63.9 °, β = 64.5 °, γ = 90.0 °
   Rb: 6 Sb at 3.50–4.20 Å, 8 Ba at 3.91–4.37 Å, 0 to 1 Li at 4.10 Å
   Ba: 1 O at 2.48–2.83 Å, 5 Sb at 3.39–4.15 Å, 2 Rb at 3.91–4.37 Å
   Li: 1 O at 1.84 Å, 2 Sb at 2.86–2.94 Å, 1 Rb at 4.10 Å
   Sb: 0 to 1 Li at 2.86–2.94 Å, 0 to 1 Sb at 2.90 Å, 6 to 8 Ba at 3.39–4.15 Å, 2 Rb at 3.50–4.20 Å
   O: 0 to 1 Li at 1.84 Å, 4 Ba at 2.48–2.83 Å

b) P1, 664.2 Å³ per formula unit, energy above the lowest 0 meV/atom; a = 9.018 Å, b = 9.081 Å, c = 10.105 Å, α = 114.0 °, β = 115.2 °, γ = 91.2 °
   Rb: 5 to 6 Sb at 3.43–4.11 Å, 7 to 8 Ba at 3.79–4.78 Å, 0 to 1 Li at 2.74 Å
   Ba: 1 O at 2.48–2.58 Å, 5 Sb at 3.43–4.25 Å, 1 to 2 Rb at 3.79–4.78 Å, 0 to 1 Li at 2.96–3.88 Å
   Li: 3 Sb at 2.74–3.04 Å, 1 Rb at 2.74 Å, 3 Ba at 2.96–3.88 Å
   Sb: 0 to 1 Li at 2.74–3.04 Å, 6 to 8 Ba at 3.43–4.25 Å, 1 to 2 Rb at 3.43–4.11 Å, 0 to 1 Sb at 2.91 Å
   O: 4 Ba at 2.48–2.58 Å

c) Fmm2, 672.5 Å³ per formula unit, energy above the lowest 14 meV/atom; a = 12.557 Å, b = 16.584 Å, c = 12.917 Å
   Rb: 1 Li at 3.36 Å, 6 Sb at 3.46–4.15 Å, 8 Ba at 4.15–4.51 Å
   Ba: 1 O at 2.45–2.56 Å, 5 Sb at 3.51–4.06 Å, 2 Rb at 4.15–4.51 Å, 0 to 1 Li at 2.91 Å
   Li: 3 Sb at 2.55–2.63 Å, 2 Ba at 2.91 Å, 2 Rb at 3.36 Å
   Sb: 0 to 1 Li at 2.55–2.63 Å, 0 to 1 Sb at 2.89 Å, 6 to 8 Ba at 3.51–4.06 Å, 2 Rb at 3.46–4.15 Å
   O: 4 Ba at 2.45–2.56 Å

---

Rb3SbO3 polymorphs

A) P2_13, 161.5 Å³ per formula unit, energy above the lowest 0 meV/atom
   Rb: 3 O at 2.75 Å
   Rb: 6 O at 2.88–3.01 Å
   Rb: 6 O at 2.84–3.06 Å
   Sb: 3 O at 1.93 Å
   O: 1 Sb at 1.93 Å, 5 Rb at 2.75–3.06 Å
B) P2_1/c, 160.7 Å³ per formula unit, energy above the lowest 56 meV/atom
   Rb: 5 O at 2.75–3.13 Å
   Rb: 4 O at 2.76–3.53 Å
   Rb: 6 O at 2.78–3.26 Å
   Sb: 3 O at 1.93 Å
   O: 1 Sb at 1.94 Å, 5 Rb at 2.77–3.26 Å
   O: 1 Sb at 1.93 Å, 4 Rb at 2.75–2.96 Å
   O: 1 Sb at 1.94 Å, 6 Rb at 2.76–3.53 Å
C) C2/m, 161.2 Å³ per formula unit, energy above the lowest 25 meV/atom
   Rb: 5 O at 2.78–3.11 Å
   Rb: 6 O at 2.77–3.01 Å
   Rb: 4 O at 2.92–2.95 Å
   Sb: 3 O at 1.93 Å
   O: 1 Sb at 1.94 Å, 5 Rb at 2.78–2.95 Å
   O: 1 Sb at 1.93 Å, 5 Rb at 2.77–3.11 Å

---

Rb3Sb polymorphs (±0.6 kcal/mol)

a) Fm-3m, 165.5 Å³ per formula unit, relative energy 1.0 kcal/mol; a = 8.716 Å
   Rb (0.000, 0.500, 0.500): 8 Rb at 3.77 Å, 6 Sb at 4.36 Å
   Rb (0.750, 0.750, 0.750): 10 Rb at 3.77–4.36 Å, 4 Sb at 3.77 Å
   Sb (0.500, 0.000, 0.000): 14 Rb at 3.77–4.36 Å

b) P6_3/mmc, 189.2 Å³ per formula unit, relative energy 0.0 kcal/mol; a = 6.276 Å, c = 11.096 Å
   Rb (0.000, 0.000, 0.250): 3 Sb at 3.62 Å, 12 Rb at 4.07–5.17 Å
   Rb (0.333, 0.667, 0.583): 4 Sb at 3.69–4.07 Å, 10 Rb at 3.71–5.17 Å
   Sb (0.333, 0.667, 0.250): 11 Rb at 3.62–4.07 Å

---

RbMg6SbO8 polymorphs (±2 kcal/mol)

1) P1, 198.2 Å³ per formula unit, energy above the lowest 0.0 kcal/mol
   Rb: 5 O at 2.85–3.14 Å, 4 Sb at 3.35 Å
   Mg: 5 to 6 O at 1.94–2.39 Å
   Sb: 5 O at 2.09–2.19 Å, 4 Rb at 3.35 Å
   O: 1 to 6 Mg at 1.94–2.39 Å, 0 to 2 Rb at 2.85–3.14 Å, 0 to 2 Sb at 2.09–2.19 Å
2) P1, 206.6 Å³ per formula unit, energy above the lowest 58.0 kcal/mol
   Rb: 9 O at 2.53–3.57 Å, 1 Sb at 3.30 Å
   Mg: 4 to 5 O at 1.91–2.48 Å
   Sb: 4 O at 1.91–2.24 Å, 1 Rb at 3.30 Å
   O: 0 to 1 Sb at 1.91–2.24 Å, 3 to 4 Mg at 1.91–2.48 Å, 0 to 2 Rb at 2.53–3.57 Å